Crystal structures (computed, from a machine-learned potential, ±0.05 eV/atom)

CsFeHBP2O9
Space group P2_1/c (No. 14), 60 atoms in the conventional cell
Cell: a = 9.362 Å, b = 8.529 Å, c = 9.741 Å, β = 102.67 °
Cs ×4 at 0.8074 0.3906 0.4459
Fe ×4 at 0.7938 0.6542 0.0704
B ×4 at 0.6609 0.0468 0.3035
P ×4 at 0.9260 0.9305 0.2973
P ×4 at 0.5803 0.7337 0.2845
H ×4 at 0.5946 0.0713 0.4903
O ×4 at 0.9256 0.5064 0.1892
O ×4 at 0.8971 0.8344 0.1620
O ×4 at 0.9135 0.8346 0.4255
O ×4 at 0.8070 0.0632 0.2757
O ×4 at 0.6553 0.6292 0.1961
O ×4 at 0.6810 0.0412 0.4586
O ×4 at 0.6413 0.7179 0.4407
O ×4 at 0.5848 0.1900 0.2472
O ×4 at 0.5819 0.9077 0.2369
Volume 189.7 Å³ per formula unit, formation energy -2.370 eV/atom

XeAsNSF10
Space group C2/c (No. 15), 112 atoms in the conventional cell
Cell: a = 25.621 Å, b = 5.031 Å, c = 14.742 Å, β = 119.31 °
As ×8 at 0.0993 0.0888 0.9759
S ×8 at 0.3026 0.0883 0.6772
Xe ×8 at 0.9413 0.5322 0.8174
N ×8 at 0.8635 0.7304 0.7159
F ×8 at 0.2681 0.9267 0.5782
F ×8 at 0.3260 0.8171 0.7384
F ×8 at 0.2727 0.3461 0.6127
F ×8 at 0.2603 0.1077 0.7221
F ×8 at 0.6499 0.3381 0.0054
F ×8 at 0.0473 0.3487 0.9466
F ×8 at 0.6478 0.7583 0.0870
F ×8 at 0.0482 0.9323 0.8631
F ×8 at 0.1273 0.2551 0.9071
F ×8 at 0.5685 0.4352 0.0431
Volume 207.1 Å³ per formula unit, formation energy -1.437 eV/atom

MgCu3Te2Br2O6
Space group P1 (No. 1), 14 atoms in the conventional cell
Cell: a = 5.768 Å, b = 6.049 Å, c = 7.936 Å, α = 91.93 °, β = 102.71 °, γ = 113.76 °
Mg ×1 at 0.2804 0.7847 0.5198
Cu ×1 at 0.2554 0.1694 0.3404
Cu ×1 at 0.8121 0.3199 0.4952
Cu ×1 at 0.8092 0.8589 0.7104
Te ×1 at 0.3627 0.3246 0.7583
Te ×1 at 0.6487 0.7076 0.2304
Br ×1 at 0.9883 0.2669 0.1133
Br ×1 at 0.1755 0.8042 0.8818
O ×1 at 0.5188 0.8646 0.3595
O ×1 at 0.4533 0.6019 0.6461
O ×1 at 0.5874 0.4185 0.3336
O ×1 at 0.0030 0.2067 0.6648
O ×1 at 0.0014 0.8485 0.3581
O ×1 at 0.4268 0.1466 0.5885
Volume 244.8 Å³ per formula unit, formation energy -1.117 eV/atom

BaNi2As2O8
Space group R-3 (No. 148), 39 atoms in the conventional cell
Cell: a = 4.931 Å, c = 23.447 Å
Ba ×3 at 0.3333 0.6667 0.6667
Ni ×6 at 0.6667 0.3333 0.5024
As ×6 at 0.0000 0.0000 0.4262
O ×6 at 0.0000 0.0000 0.6444
O ×18 at 0.3327 0.0099 0.4488
Volume 164.6 Å³ per formula unit, formation energy -1.886 eV/atom
Same arrangement of atoms: BaFe2P2O8, BaNi2P2O8, BaCo2P2O8, BaCo2As2O8

CsB9H14
Space group P-1 (No. 2), 48 atoms in the conventional cell
Cell: a = 5.508 Å, b = 8.636 Å, c = 9.676 Å, α = 87.14 °, β = 81.96 °, γ = 82.27 °
Cs ×2 at 0.9164 0.7185 0.2053; neighbours 17 H at 2.83–3.95 Å, 12 B at 3.65–4.07 Å
B ×2 at 0.7472 0.8658 0.5731; neighbours 2 H at 1.19–1.32 Å, 4 B at 1.73–1.91 Å, 1 Cs at 3.79 Å
B ×2 at 0.6487 0.0067 0.7222; neighbours 2 H at 1.19 Å, 3 B at 1.73–1.91 Å, 2 Cs at 3.66–3.75 Å
B ×2 at 0.7139 0.8887 0.8816; neighbours 2 H at 1.19–1.28 Å, 4 B at 1.72–1.88 Å, 1 Cs at 3.65 Å
B ×2 at 0.5091 0.7309 0.9210; neighbours 3 H at 1.20–1.37 Å, 3 B at 1.78–1.99 Å, 2 Cs at 3.77–3.97 Å
B ×2 at 0.6027 0.6109 0.7466; neighbours 2 H at 1.19–1.35 Å, 4 B at 1.74–1.99 Å, 1 Cs at 3.68 Å
B ×2 at 0.5841 0.6992 0.5788; neighbours 3 H at 1.18–1.32 Å, 3 B at 1.71–1.79 Å, 1 Cs at 3.82 Å
B ×2 at 0.8912 0.8570 0.7215; neighbours 1 H at 1.19 Å, 5 B at 1.72–1.79 Å, 1 Cs at 4.07 Å
B ×2 at 0.8126 0.6937 0.8295; neighbours 1 H at 1.19 Å, 5 B at 1.74–1.79 Å, 2 Cs at 3.68–3.78 Å
B ×2 at 0.8604 0.6780 0.6437; neighbours 1 H at 1.19 Å, 5 B at 1.71–1.80 Å, 1 Cs at 3.77 Å
H ×2 at 0.5132 0.8508 0.5673; neighbours 2 B at 1.32 Å
H ×2 at 0.4127 0.6866 0.6851; neighbours 2 B at 1.31–1.35 Å
H ×2 at 0.8310 0.9123 0.4617; neighbours 1 B at 1.19 Å, 1 Cs at 3.01 Å
H ×2 at 0.4315 0.0033 0.7270; neighbours 1 B at 1.19 Å, 1 Cs at 2.91 Å
H ×2 at 0.7107 0.1346 0.7008; neighbours 1 B at 1.20 Å, 2 Cs at 2.83–3.53 Å
H ×2 at 0.4815 0.8905 0.9193; neighbours 2 B at 1.28–1.37 Å
H ×2 at 0.8080 0.9343 0.9730; neighbours 1 B at 1.19 Å, 2 Cs at 2.92–3.77 Å
H ×2 at 0.3067 0.7443 0.8850; neighbours 1 B at 1.20 Å, 1 Cs at 3.53 Å
H ×2 at 0.5106 0.6717 0.0354; neighbours 1 B at 1.20 Å, 2 Cs at 3.03–3.43 Å
H ×2 at 0.5620 0.4790 0.7622; neighbours 1 B at 1.19 Å, 2 Cs at 3.18–3.30 Å
H ×2 at 0.9643 0.4045 0.4091; neighbours 1 B at 1.19 Å, 2 Cs at 3.28–3.95 Å
H ×2 at 0.0474 0.3893 0.1070; neighbours 1 B at 1.19 Å, 2 Cs at 3.01–3.18 Å
H ×2 at 0.9092 0.1019 0.2887; neighbours 1 B at 1.19 Å, 1 Cs at 3.44 Å
H ×2 at 0.4652 0.3643 0.5174; neighbours 1 B at 1.18 Å, 1 Cs at 3.28 Å
Volume 225.7 Å³ per formula unit, formation energy -0.163 eV/atom

Li2NdIn
Space group Fm-3m (No. 225), 16 atoms in the conventional cell
Cell: a = 6.920 Å
Li ×8 at 0.2500 0.7500 0.2500; neighbours 4 In at 3.00 Å, 4 Nd at 3.00 Å
Nd ×4 at 0.0000 0.0000 0.5000; neighbours 8 Li at 3.00 Å, 6 In at 3.46 Å, 12 Nd at 4.89 Å
In ×4 at 0.5000 0.0000 0.5000; neighbours 8 Li at 3.00 Å, 6 Nd at 3.46 Å
Volume 82.9 Å³ per formula unit, formation energy -0.363 eV/atom
Same arrangement of atoms: Li2LaPb, Mg2CeAg

PdC8N2Cl6
Space group P1 (No. 1), 136 atoms in the conventional cell
Cell: a = 13.690 Å, b = 15.634 Å, c = 15.761 Å, α = 89.75 °, β = 65.06 °, γ = 65.46 °
Pd: neighbours 0 to 3 C at 1.85–2.09 Å, 1 to 3 Cl at 2.25–2.93 Å, 0 to 1 Pd at 2.60 Å, 0 to 1 N at 2.15–2.21 Å
C: neighbours 0 to 3 C at 1.28–1.74 Å, 0 to 1 N at 1.18–1.68 Å, 0 to 1 Cl at 1.63–1.86 Å, 0 to 2 Pd at 1.85–2.09 Å
N: neighbours 2 to 4 C at 1.18–1.68 Å, 0 to 1 Pd at 2.15–2.21 Å
Cl: neighbours 0 to 2 Pd at 2.25–2.93 Å, 0 to 1 C at 1.63–1.86 Å
Volume 340.2 Å³ per formula unit, formation energy 0.906 eV/atom

Na3Li3V2F12
Space group Ia-3d (No. 230), 160 atoms in the conventional cell
Cell: a = 12.274 Å
Na ×24 at 0.5000 0.7500 0.6250; neighbours 8 F at 2.37–2.50 Å
Li ×24 at 0.0000 0.2500 0.3750; neighbours 4 F at 1.83 Å
V ×16 at 0.0000 0.0000 0.0000; neighbours 6 F at 1.93 Å
F ×96 at 0.1036 0.2998 0.7800; neighbours 1 Li at 1.83 Å, 1 V at 1.93 Å, 2 Na at 2.37–2.50 Å
Volume 231.1 Å³ per formula unit, formation energy -3.188 eV/atom
Same arrangement of atoms: Cr2Fe3Si3O12, Ca3In2Ge3O12, Ca3Cu2Ge3O12, Mg3Mo2Ge3O12

IrC3Sb2O3F13
Space group P-1 (No. 2), 44 atoms in the conventional cell
Cell: a = 8.307 Å, b = 8.641 Å, c = 10.534 Å, α = 68.86 °, β = 77.97 °, γ = 89.28 °
Sb ×2 at 0.6791 0.7510 0.6363; neighbours 6 F at 1.85–2.00 Å
Sb ×2 at 0.3187 0.2026 0.8358; neighbours 6 F at 1.85–1.99 Å
Ir ×2 at 0.7801 0.3027 0.7019; neighbours 3 C at 1.89–2.01 Å, 3 F at 1.92–2.06 Å
C ×2 at 0.8857 0.1018 0.7545; neighbours 1 O at 1.12 Å, 1 Ir at 1.89 Å
C ×2 at 0.8020 0.2993 0.5091; neighbours 1 O at 1.12 Å, 1 Ir at 2.01 Å
C ×2 at 0.7643 0.3151 0.8904; neighbours 1 O at 1.12 Å, 1 Ir at 2.01 Å
O ×2 at 0.9478 0.9819 0.7853; neighbours 1 C at 1.12 Å
O ×2 at 0.8116 0.2930 0.4039; neighbours 1 C at 1.12 Å
O ×2 at 0.7615 0.3255 0.9935; neighbours 1 C at 1.12 Å
F ×2 at 0.9839 0.4358 0.6443; neighbours 1 Ir at 1.92 Å
F ×2 at 0.6599 0.5179 0.6413; neighbours 1 Sb at 2.00 Å, 1 Ir at 2.06 Å
F ×2 at 0.8669 0.7858 0.4933; neighbours 1 Sb at 1.87 Å
F ×2 at 0.5423 0.8012 0.5106; neighbours 1 Sb at 1.85 Å
F ×2 at 0.8116 0.6656 0.7657; neighbours 1 Sb at 1.87 Å
F ×2 at 0.7078 0.9685 0.6288; neighbours 1 Sb at 1.87 Å
F ×2 at 0.4953 0.6969 0.7822; neighbours 1 Sb at 1.85 Å
F ×2 at 0.5530 0.1739 0.7595; neighbours 1 Sb at 1.99 Å, 1 Ir at 2.06 Å
F ×2 at 0.3280 0.0180 0.9970; neighbours 1 Sb at 1.88 Å
F ×2 at 0.3292 0.3843 0.6713; neighbours 1 Sb at 1.86 Å
F ×2 at 0.4078 0.3349 0.9133; neighbours 1 Sb at 1.86 Å
F ×2 at 0.2665 0.0541 0.7580; neighbours 1 Sb at 1.85 Å
F ×2 at 0.0977 0.2253 0.9067; neighbours 1 Sb at 1.87 Å
Volume 344.1 Å³ per formula unit, formation energy -1.859 eV/atom

VMn3P4
Space group Pm (No. 6), 8 atoms in the conventional cell
Cell: a = 5.322 Å, b = 3.179 Å, c = 5.935 Å, β = 90.18 °
Mn ×1 at 0.0038 0.5000 0.8061; neighbours 6 P at 2.31–2.47 Å, 2 V at 2.73–2.76 Å, 4 Mn at 2.80–3.18 Å
Mn ×1 at 0.4950 0.0000 0.3071; neighbours 6 P at 2.29–2.42 Å, 4 Mn at 2.74–3.18 Å, 2 V at 2.79 Å
Mn ×1 at 0.9941 0.0000 0.1954; neighbours 6 P at 2.28–2.40 Å, 6 Mn at 2.74–3.18 Å
V ×1 at 0.5064 0.5000 0.6929; neighbours 6 P at 2.32–2.44 Å, 4 Mn at 2.73–2.79 Å, 2 V at 3.18 Å
P ×1 at 0.6882 0.5000 0.0718; neighbours 5 Mn at 2.31–2.39 Å, 1 V at 2.44 Å
P ×1 at 0.1893 0.5000 0.4248; neighbours 1 V at 2.32 Å, 5 Mn at 2.33–2.47 Å
P ×1 at 0.3078 0.0000 0.9352; neighbours 4 Mn at 2.28–2.42 Å, 2 V at 2.39 Å
P ×1 at 0.8153 0.0000 0.5667; neighbours 4 Mn at 2.29–2.40 Å, 2 V at 2.41 Å
Volume 100.4 Å³ per formula unit, formation energy -0.624 eV/atom

Crystal structures (±0.7 kcal/mol per atom)

### CsMg14BO16
Space group P1 (No. 1), 32 atoms in the conventional cell
Cell: a = 4.150 Å, b = 8.039 Å, c = 11.827 Å, α = 90.99 °, β = 91.02 °, γ = 90.00 °
Cs ×1 at 0.9723 0.9875 0.9353
Mg ×1 at 0.0053 0.0025 0.4679
Mg ×1 at 0.0060 0.5024 0.4745
Mg ×1 at 0.4736 0.2477 0.1116
Mg ×1 at 0.4737 0.7390 0.1118
Mg ×1 at 0.5056 0.2509 0.4718
Mg ×1 at 0.5056 0.7541 0.4714
Mg ×1 at 0.4958 0.9975 0.2742
Mg ×1 at 0.4960 0.4979 0.2933
Mg ×1 at 0.5140 0.0071 0.6479
Mg ×1 at 0.5149 0.5070 0.6524
Mg ×1 at 0.9961 0.2489 0.2922
Mg ×1 at 0.9961 0.7470 0.2920
Mg ×1 at 0.0148 0.2573 0.6503
Mg ×1 at 0.0148 0.7566 0.6493
B ×1 at 0.8888 0.4931 0.1020
O ×1 at 0.9963 0.9980 0.2965
O ×1 at 0.9994 0.4983 0.3048
O ×1 at 0.0151 0.0072 0.6619
O ×1 at 0.0151 0.5073 0.6563
O ×1 at 0.4958 0.2475 0.2853
O ×1 at 0.4958 0.7481 0.2854
O ×1 at 0.5152 0.2567 0.6579
O ×1 at 0.5153 0.7579 0.6587
O ×1 at 0.4801 0.9929 0.0960
O ×1 at 0.5599 0.4935 0.1174
O ×1 at 0.5056 0.0025 0.4750
O ×1 at 0.5062 0.5027 0.4751
O ×1 at 0.0077 0.3290 0.0914
O ×1 at 0.0076 0.6567 0.0916
O ×1 at 0.0057 0.2514 0.4745
O ×1 at 0.0057 0.7537 0.4744
Volume 394.4 Å³ per formula unit, formation energy -2120 kcal/mol

### CsMg6BO7
Space group P1 (No. 1), 15 atoms in the conventional cell
Cell: a = 5.520 Å, b = 5.588 Å, c = 6.287 Å, α = 98.13 °, β = 94.37 °, γ = 90.69 °
Cs ×1 at 0.9042 0.8462 0.9586
Mg ×1 at 0.4080 0.5834 0.0169
Mg ×1 at 0.4863 0.6521 0.5189
Mg ×1 at 0.3583 0.1328 0.7876
Mg ×1 at 0.4481 0.1233 0.2941
Mg ×1 at 0.8482 0.2454 0.6808
Mg ×1 at 0.9571 0.4201 0.2271
B ×1 at 0.0970 0.9484 0.4907
O ×1 at 0.0807 0.1492 0.3711
O ×1 at 0.5577 0.4474 0.7501
O ×1 at 0.6013 0.4439 0.2611
O ×1 at 0.4234 0.9303 0.0180
O ×1 at 0.5910 0.9911 0.5527
O ×1 at 0.0999 0.3687 0.9417
O ×1 at 0.1388 0.7177 0.3807
Volume 191.4 Å³ per formula unit, formation energy -838 kcal/mol

Polymorphs of CsBaMg14 (±7 meV/atom)

a) Amm2, 429.0 Å³ per formula unit, energy above the lowest 0 meV/atom; a = 11.035 Å, b = 6.705 Å, c = 11.597 Å
   Cs: 12 Mg at 3.35–4.15 Å, 2 Ba at 3.35 Å
   Ba: 12 Mg at 3.34–4.04 Å, 2 Cs at 3.35 Å
   Mg: 6 to 12 Mg at 3.06–3.52 Å, 0 to 2 Ba at 3.34–4.04 Å, 0 to 2 Cs at 3.35–4.15 Å
b) P-6m2, 449.1 Å³ per formula unit, energy above the lowest 35 meV/atom; a = 6.979 Å, c = 10.646 Å
   Cs: 12 Mg at 3.49 Å, 2 Ba at 5.32 Å
   Ba: 12 Mg at 3.44–3.49 Å, 2 Cs at 5.32 Å
   Mg: 8 to 12 Mg at 3.13–3.50 Å, 0 to 2 Cs at 3.49 Å, 0 to 2 Ba at 3.44–3.49 Å